## Relaxed crystal structures (calculated, from a machine-learned potential, ±1.2 kcal/mol per atom)

### BeCuO5F4
Space group P-1 (No. 2), 22 atoms in the conventional cell
Cell: a = 5.217 Å, b = 6.318 Å, c = 9.339 Å, α = 72.24 °, β = 80.06 °, γ = 71.56 °
Be ×2; neighbours 4 F at 1.48–1.59 Å
Cu ×1; neighbours 4 F at 1.88–1.90 Å
Cu ×1; neighbours 2 F at 1.86 Å, 4 O at 2.01–2.41 Å
O ×2; neighbours 2 O at 1.26 Å
O ×2; neighbours 1 O at 1.26 Å
O ×2; neighbours 1 O at 1.21 Å, 1 Cu at 2.41 Å
O ×2; neighbours 1 Cu at 2.01 Å
O ×2; neighbours 1 O at 1.27 Å
F ×2; neighbours 1 Be at 1.58 Å, 1 Cu at 1.88 Å
F ×2; neighbours 1 Be at 1.59 Å, 1 Cu at 1.86 Å
F ×2; neighbours 1 Be at 1.48 Å
F ×2; neighbours 1 Be at 1.59 Å, 1 Cu at 1.90 Å
Volume 138.6 Å³ per formula unit, formation energy -261 kcal/mol

### Zr2IrCu
Space group Fm-3m (No. 225), 16 atoms in the conventional cell
Cell: a = 6.529 Å
Zr ×8; neighbours 4 Ir at 2.83 Å, 4 Cu at 2.83 Å, 6 Zr at 3.26 Å
Cu ×4; neighbours 8 Zr at 2.83 Å, 6 Ir at 3.26 Å
Ir ×4; neighbours 8 Zr at 2.83 Å, 6 Cu at 3.26 Å
Volume 69.6 Å³ per formula unit, formation energy -47 kcal/mol
Same arrangement of atoms: Nb2TcRu, Lu2IrCu, ScRh2Zn, Ta2WTc


## Relaxed crystal structures (±5 kJ/mol per atom)

Mg6ZrCu
Space group Amm2 (No. 38), 16 atoms in the conventional cell
Cell: a = 4.841 Å, b = 5.953 Å, c = 11.484 Å
Mg ×4 at 0.0000 0.2488 0.4330; neighbours 1 Cu at 2.85 Å, 8 Mg at 2.96–3.21 Å, 2 Zr at 3.21–3.26 Å
Mg ×4 at 0.5000 0.7520 0.0821; neighbours 2 Cu at 2.94 Å, 8 Mg at 2.95–3.52 Å, 2 Zr at 3.07 Å
Mg ×2 at 0.5000 0.0000 0.3359; neighbours 2 Zr at 2.98 Å, 10 Mg at 3.00–3.27 Å
Mg ×2 at 0.5000 0.5000 0.3039; neighbours 10 Mg at 2.96–3.52 Å, 2 Cu at 3.03 Å
Zr ×2 at 0.0000 0.0000 0.1849; neighbours 10 Mg at 2.98–3.26 Å, 2 Cu at 3.01 Å
Cu ×2 at 0.0000 0.5000 0.1450; neighbours 8 Mg at 2.85–3.03 Å, 2 Zr at 3.01 Å
Volume 165.5 Å³ per formula unit, formation energy 74 kJ/mol

CuGaTeSe
Space group I2_12_12_1 (No. 24), 16 atoms in the conventional cell
Cell: a = 5.788 Å, b = 5.837 Å, c = 11.444 Å
Ga ×4 at 0.5000 0.2500 0.8811; neighbours 2 Se at 2.45 Å, 2 Te at 2.59 Å
Cu ×4 at 0.0000 0.7500 0.8889; neighbours 2 Se at 2.44 Å, 2 Te at 2.56 Å
Te ×4 at 0.2375 0.5000 0.7500; neighbours 2 Cu at 2.56 Å, 2 Ga at 2.59 Å
Se ×4 at 0.2500 0.9942 0.5000; neighbours 2 Cu at 2.44 Å, 2 Ga at 2.45 Å
Volume 96.7 Å³ per formula unit, formation energy -193 kJ/mol


## Relaxed crystal structures (±1.2 kcal/mol per atom)

HoCu5Sn
Space group Pnma (No. 62), 28 atoms in the conventional cell
Cell: a = 8.151 Å, b = 4.951 Å, c = 10.484 Å
Ho ×4 at 0.7515 0.7500 0.0615; neighbours 15 Cu at 2.85–3.39 Å, 4 Sn at 3.25–3.38 Å
Cu ×4 at 0.8175 0.7500 0.7426; neighbours 7 Cu at 2.47–2.58 Å, 2 Sn at 2.79 Å, 3 Ho at 3.17–3.39 Å
Cu ×8 at 0.5704 0.4984 0.8115; neighbours 7 Cu at 2.46–2.55 Å, 2 Sn at 2.73–2.76 Å, 3 Ho at 3.19–3.26 Å
Cu ×4 at 0.9162 0.7500 0.5167; neighbours 8 Cu at 2.48–3.04 Å, 1 Sn at 2.81 Å, 3 Ho at 2.85 Å
Cu ×4 at 0.5592 0.7500 0.5999; neighbours 5 Cu at 2.55–3.04 Å, 3 Sn at 2.60–2.98 Å, 3 Ho at 2.94–3.03 Å
Sn ×4 at 0.6375 0.7500 0.3595; neighbours 10 Cu at 2.60–2.98 Å, 4 Ho at 3.25–3.38 Å
Volume 105.8 Å³ per formula unit, formation energy -49 kcal/mol

HoCuSn
Space group P6_3mc (No. 186), 6 atoms in the conventional cell
Cell: a = 4.471 Å, c = 7.188 Å
Ho ×2 at 0.0000 0.0000 0.5150; neighbours 6 Cu at 2.90–3.44 Å, 6 Sn at 3.06–3.24 Å, 8 Ho at 3.59–4.47 Å
Cu ×2 at 0.3333 0.6667 0.6982; neighbours 4 Sn at 2.66–2.96 Å, 6 Ho at 2.90–3.44 Å
Sn ×2 at 0.3333 0.6667 0.2867; neighbours 4 Cu at 2.66–2.96 Å, 6 Ho at 3.06–3.24 Å
Volume 62.2 Å³ per formula unit, formation energy -51 kcal/mol

HoCuTe2
Space group P-3m1 (No. 164), 4 atoms in the conventional cell
Cell: a = 4.209 Å, c = 6.651 Å
Ho ×1 at 0.0000 0.0000 0.5000; neighbours 6 Te at 3.03 Å, 2 Cu at 3.33 Å, 6 Ho at 4.21 Å
Cu ×1 at 0.0000 0.0000 0.0000; neighbours 6 Te at 2.86 Å, 2 Ho at 3.33 Å
Te ×2 at 0.3333 0.6667 0.7728; neighbours 3 Cu at 2.86 Å, 3 Ho at 3.03 Å
Volume 102.0 Å³ per formula unit, formation energy -95 kcal/mol

HoCu3Te3
Space group R-3 (No. 148), 42 atoms in the conventional cell
Cell: a = 7.380 Å, c = 20.754 Å
Ho ×6 at 0.6667 0.3333 0.4977; neighbours 6 Te at 3.02 Å, 6 Cu at 3.46–3.62 Å, 3 Ho at 4.26 Å
Cu ×18 at 0.9885 0.6363 0.3737; neighbours 4 Te at 2.59–2.71 Å, 3 Cu at 2.85–3.25 Å, 2 Ho at 3.46–3.62 Å
Te ×18 at 0.9954 0.6813 0.5806; neighbours 4 Cu at 2.59–2.71 Å, 2 Ho at 3.02 Å
Volume 163.1 Å³ per formula unit, formation energy -112 kcal/mol

Cu13I15
Space group Cm (No. 8), 56 atoms in the conventional cell
Cell: a = 7.277 Å, b = 4.201 Å, c = 52.038 Å, β = 90.03 °
Cu ×2 at 0.3178 0.0000 0.0833; neighbours 4 I at 2.57–2.61 Å
Cu ×2 at 0.9851 0.0000 0.1528; neighbours 4 I at 2.47–2.62 Å
Cu ×2 at 0.3138 0.0000 0.2795; neighbours 4 I at 2.57–2.66 Å
Cu ×2 at 0.9785 0.0000 0.3476; neighbours 4 I at 2.58–2.61 Å
Cu ×2 at 0.6442 0.0000 0.4152; neighbours 4 I at 2.59–2.60 Å
Cu ×2 at 0.3102 0.0000 0.4827; neighbours 4 I at 2.59 Å
Cu ×2 at 0.9766 0.0000 0.5502; neighbours 4 I at 2.59 Å
Cu ×2 at 0.6431 0.0000 0.6176; neighbours 4 I at 2.59 Å
Cu ×2 at 0.3101 0.0000 0.6851; neighbours 4 I at 2.59 Å
Cu ×2 at 0.9774 0.0000 0.7526; neighbours 4 I at 2.59 Å
Cu ×2 at 0.6453 0.0000 0.8202; neighbours 4 I at 2.58–2.60 Å
Cu ×2 at 0.3132 0.0000 0.8879; neighbours 4 I at 2.57–2.60 Å
Cu ×2 at 0.9805 0.0000 0.9569; neighbours 4 I at 2.47–2.63 Å
I ×2 at 0.9819 0.0000 0.0044; neighbours 1 Cu at 2.47 Å
I ×2 at 0.6511 0.0000 0.0670; neighbours 3 Cu at 2.57 Å
I ×2 at 0.3184 0.0000 0.1336; neighbours 4 Cu at 2.61 Å
I ×2 at 0.6470 0.0000 0.2632; neighbours 3 Cu at 2.57 Å
I ×2 at 0.9851 0.0000 0.2003; neighbours 1 Cu at 2.47 Å
I ×2 at 0.3118 0.0000 0.3306; neighbours 4 Cu at 2.58–2.66 Å
I ×2 at 0.3099 0.0000 0.5326; neighbours 4 Cu at 2.59 Å
I ×2 at 0.9764 0.0000 0.6000; neighbours 4 Cu at 2.59 Å
I ×2 at 0.9775 0.0000 0.3979; neighbours 4 Cu at 2.59–2.61 Å
I ×2 at 0.6435 0.0000 0.4652; neighbours 4 Cu at 2.59 Å
I ×2 at 0.6434 0.0000 0.6675; neighbours 4 Cu at 2.59 Å
I ×2 at 0.3107 0.0000 0.7349; neighbours 4 Cu at 2.59 Å
I ×2 at 0.6464 0.0000 0.8698; neighbours 4 Cu at 2.58–2.60 Å
I ×2 at 0.9786 0.0000 0.8024; neighbours 4 Cu at 2.59 Å
I ×2 at 0.3138 0.0000 0.9372; neighbours 4 Cu at 2.57–2.63 Å
Volume 795.4 Å³ per formula unit, formation energy -186 kcal/mol

CuI
Space group P-3m1 (No. 164), 4 atoms in the conventional cell
Cell: a = 4.151 Å, c = 7.121 Å
Cu ×2 at 0.6667 0.3333 0.6027; neighbours 4 I at 2.61–2.66 Å
I ×2 at 0.3333 0.6667 0.7643; neighbours 4 Cu at 2.61–2.66 Å
Volume 53.1 Å³ per formula unit, formation energy -16 kcal/mol

CuI
Space group R3m (No. 160), 24 atoms in the conventional cell
Cell: a = 4.251 Å, c = 41.825 Å
Cu ×3 at 0.0000 0.0000 0.7295; neighbours 4 I at 2.60 Å
Cu ×3 at 0.6667 0.3333 0.8960; neighbours 4 I at 2.61 Å
Cu ×3 at 0.3333 0.6667 0.9795; neighbours 4 I at 2.61 Å
Cu ×3 at 0.3333 0.6667 0.8127; neighbours 4 I at 2.61 Å
I ×3 at 0.0000 0.0000 0.7918; neighbours 4 Cu at 2.60 Å
I ×3 at 0.6667 0.3333 0.9583; neighbours 4 Cu at 2.61 Å
I ×3 at 0.6667 0.3333 0.7085; neighbours 4 Cu at 2.61 Å
I ×3 at 0.3333 0.6667 0.8750; neighbours 4 Cu at 2.61 Å
Volume 54.5 Å³ per formula unit, formation energy -16 kcal/mol

CuI4
Space group C2 (No. 5), 10 atoms in the conventional cell
Cell: a = 10.081 Å, b = 6.743 Å, c = 5.214 Å, β = 100.35 °
Cu ×2 at 0.0000 0.9613 0.5000; neighbours 4 I at 2.57–2.59 Å
I ×4 at 0.1275 0.2695 0.3716; neighbours 1 Cu at 2.59 Å, 2 I at 3.01–3.11 Å
I ×4 at 0.1255 0.7499 0.8774; neighbours 1 Cu at 2.57 Å, 2 I at 3.01–3.03 Å
Volume 174.3 Å³ per formula unit, formation energy -8 kcal/mol


## Relaxed crystal structures (±5 kJ/mol per atom)

### YCu5In7
Space group Imm2 (No. 44), 26 atoms in the conventional cell
Cell: a = 5.505 Å, b = 9.262 Å, c = 9.239 Å
Y ×2 at 0.5000 0.0000 0.5002
In ×2 at 0.5000 0.0000 0.8445
In ×2 at 0.5000 0.0000 0.1636
In ×4 at 0.0000 0.8383 0.0124
In ×2 at 0.0000 0.0000 0.7304
In ×4 at 0.5000 0.3063 0.9869
Cu ×8 at 0.2563 0.2453 0.2495
Cu ×2 at 0.0000 0.0000 0.2650
Volume 235.6 Å³ per formula unit, formation energy -258 kJ/mol

### ZrCu2In
Space group Fm-3m (No. 225), 16 atoms in the conventional cell
Cell: a = 6.352 Å
Zr ×4 at 0.0000 0.0000 0.0000
In ×4 at 0.5000 0.5000 0.5000
Cu ×8 at 0.7500 0.7500 0.2500
Volume 64.1 Å³ per formula unit, formation energy -126 kJ/mol
Same arrangement of atoms: Mg2PdAg, YErRu2, Rh2CdGa, LiLuAu2

### Zr5CuIn3
Space group P6_3/mcm (No. 193), 18 atoms in the conventional cell
Cell: a = 8.625 Å, c = 5.865 Å
Zr ×6 at 0.7304 0.0000 0.7500
Zr ×4 at 0.3333 0.6667 0.0000
In ×6 at 0.3805 0.0000 0.7500
Cu ×2 at 0.0000 0.0000 0.0000
Volume 188.9 Å³ per formula unit, formation energy -294 kJ/mol
Same arrangement of atoms: Zr5CoSb3, La5MnPb3, La5AgPb3, Pr5AuSn3

### La2IrCu
Space group Fm-3m (No. 225), 16 atoms in the conventional cell
Cell: a = 7.183 Å
La ×8 at 0.2500 0.2500 0.7500
Cu ×4 at 0.0000 0.0000 0.0000
Ir ×4 at 0.0000 0.0000 0.5000
Volume 92.7 Å³ per formula unit, formation energy -137 kJ/mol

### Sr2Cu3La6IrO16
Space group C2/m (No. 12), 56 atoms in the conventional cell
Cell: a = 16.961 Å, b = 5.350 Å, c = 10.933 Å, β = 130.08 °
Sr ×4 at 0.8643 0.5000 0.3507
La ×4 at 0.1382 0.0000 0.8939
La ×4 at 0.1414 0.0000 0.3747
La ×4 at 0.3565 0.0000 0.8612
Cu ×4 at 0.9973 0.5000 0.7510
Cu ×2 at 0.0000 0.0000 0.0000
Ir ×2 at 0.0000 0.0000 0.5000
O ×8 at 0.9955 0.7475 0.1179
O ×8 at 0.9817 0.7525 0.6129
O ×4 at 0.8173 0.5000 0.0602
O ×4 at 0.8110 0.5000 0.6024
O ×4 at 0.1593 0.0000 0.6892
O ×4 at 0.6812 0.5000 0.1877
Volume 379.5 Å³ per formula unit, formation energy -7343 kJ/mol

### Sr4CuIr2O9
Space group P1 (No. 1), 48 atoms in the conventional cell
Cell: a = 7.933 Å, b = 9.654 Å, c = 9.692 Å, α = 60.41 °, β = 89.81 °, γ = 89.94 °
Sr ×1 at 0.7447 0.3029 0.6679
Sr ×1 at 0.7493 0.6702 0.0257
Sr ×1 at 0.7478 0.0115 0.3230
Sr ×1 at 0.2445 0.9700 0.3404
Sr ×1 at 0.2567 0.3276 0.6957
Sr ×1 at 0.2573 0.6872 0.9859
Sr ×1 at 0.9970 0.9936 0.6799
Sr ×1 at 0.0007 0.6744 0.3257
Sr ×1 at 0.0035 0.3255 0.0070
Sr ×1 at 0.5055 0.9904 0.6525
Sr ×1 at 0.4994 0.6384 0.3609
Sr ×1 at 0.4934 0.3590 0.0104
Cu ×1 at 0.4992 0.9988 0.0609
Cu ×1 at 0.2656 0.2746 0.3897
Cu ×1 at 0.7351 0.6090 0.7276
Ir ×1 at 0.9201 0.3398 0.3287
Ir ×1 at 0.0807 0.6664 0.6645
Ir ×1 at 0.8443 0.0029 0.9969
Ir ×1 at 0.1546 0.0041 0.9949
Ir ×1 at 0.6095 0.3353 0.3328
Ir ×1 at 0.3911 0.6647 0.6657
O ×1 at 0.6885 0.8446 0.1634
O ×1 at 0.6815 0.1587 0.9999
O ×1 at 0.7111 0.9923 0.8321
O ×1 at 0.2896 0.0065 0.8238
O ×1 at 0.3114 0.8412 0.1560
O ×1 at 0.3145 0.1567 0.0065
O ×1 at 0.7620 0.3537 0.1533
O ×1 at 0.7650 0.1521 0.4921
O ×1 at 0.7620 0.4944 0.3558
O ×1 at 0.2364 0.5034 0.8510
O ×1 at 0.2382 0.8431 0.6480
O ×1 at 0.2381 0.6405 0.5085
O ×1 at 0.9557 0.8252 0.4856
O ×1 at 0.9196 0.5013 0.6846
O ×1 at 0.9178 0.6870 0.8069
O ×1 at 0.0791 0.3216 0.4937
O ×1 at 0.0465 0.5185 0.1709
O ×1 at 0.0842 0.1977 0.3085
O ×1 at 0.5273 0.8245 0.4867
O ×1 at 0.5485 0.4925 0.6883
O ×1 at 0.5483 0.6796 0.8187
O ×1 at 0.4538 0.3130 0.5057
O ×1 at 0.4719 0.5147 0.1744
O ×1 at 0.4505 0.1822 0.3195
O ×1 at 0.9984 0.0109 0.1622
O ×1 at 0.9988 0.1706 0.8319
O ×1 at 0.0013 0.8395 0.9928
Volume 215.2 Å³ per formula unit, formation energy -3179 kJ/mol

### Sr3CuIrO6
Space group C2/c (No. 15), 44 atoms in the conventional cell
Cell: a = 9.236 Å, b = 9.694 Å, c = 6.674 Å, β = 91.76 °
Sr ×4 at 0.5000 0.1042 0.2500
Sr ×8 at 0.8136 0.9245 0.1234
Cu ×4 at 0.5000 0.3081 0.7500
Ir ×4 at 0.2500 0.2500 0.5000
O ×8 at 0.5567 0.3425 0.0365
O ×8 at 0.2116 0.8168 0.7139
O ×8 at 0.6443 0.0760 0.9290
Volume 149.3 Å³ per formula unit, formation energy -2298 kJ/mol

### Pm2IrCu
Space group Fm-3m (No. 225), 16 atoms in the conventional cell
Cell: a = 6.969 Å
Pm ×8 at 0.7500 0.2500 0.2500
Cu ×4 at 0.0000 0.0000 0.0000
Ir ×4 at 0.0000 0.0000 0.5000
Volume 84.6 Å³ per formula unit, formation energy -186 kJ/mol
Same arrangement of atoms: Ac2IrZn